Crystal structures (calculated, ±0.03 eV/atom)

### BaMnSnS4
Space group Fdd2 (No. 43), 224 atoms in the conventional cell
Cell: a = 21.390 Å, b = 21.702 Å, c = 12.933 Å
Ba ×16 at 0.7490 0.0023 0.0018; neighbours 8 S at 3.21–3.27 Å
Ba ×8 at 0.5000 0.5000 0.7528; neighbours 8 S at 3.21–3.25 Å
Ba ×8 at 0.7500 0.2500 0.0005; neighbours 8 S at 3.21–3.26 Å
Mn ×16 at 0.5743 0.1254 0.9663; neighbours 4 S at 2.40–2.49 Å
Mn ×16 at 0.6117 0.1240 0.4984; neighbours 4 S at 2.39–2.48 Å
Sn ×16 at 0.8628 0.3746 0.2510; neighbours 4 S at 2.36–2.41 Å
Sn ×16 at 0.4308 0.1252 0.5405; neighbours 4 S at 2.36–2.40 Å
S ×16 at 0.6230 0.4595 0.1188; neighbours 1 Sn at 2.39 Å, 1 Mn at 2.49 Å, 2 Ba at 3.24–3.26 Å
S ×16 at 0.2194 0.3743 0.3757; neighbours 1 Mn at 2.39 Å, 1 Sn at 2.40 Å, 2 Ba at 3.21 Å
S ×16 at 0.4550 0.1264 0.3622; neighbours 1 Sn at 2.36 Å, 1 Mn at 2.48 Å, 2 Ba at 3.23 Å
S ×16 at 0.7053 0.3757 0.3953; neighbours 1 Mn at 2.40 Å, 1 Sn at 2.41 Å, 2 Ba at 3.21 Å
S ×16 at 0.6273 0.2086 0.3718; neighbours 1 Sn at 2.40 Å, 1 Mn at 2.48 Å, 2 Ba at 3.25 Å
S ×16 at 0.7207 0.1264 0.1314; neighbours 1 Sn at 2.36 Å, 1 Mn at 2.47 Å, 2 Ba at 3.23 Å
S ×16 at 0.6282 0.0408 0.3692; neighbours 1 Sn at 2.40 Å, 1 Mn at 2.48 Å, 2 Ba at 3.25–3.27 Å
S ×16 at 0.6233 0.2909 0.1207; neighbours 1 Sn at 2.39 Å, 1 Mn at 2.48 Å, 2 Ba at 3.23–3.25 Å
Volume 187.6 Å³ per formula unit, formation energy -1.315 eV/atom

### Mn2Bi3Sb3O14
Space group P1 (No. 1), 22 atoms in the conventional cell
Cell: a = 7.349 Å, b = 7.364 Å, c = 7.365 Å, α = 60.74 °, β = 60.84 °, γ = 60.97 °
Mn ×1 at 0.5025 0.9979 0.0008; neighbours 6 O at 2.11–2.21 Å
Mn ×1 at 0.9598 0.5506 0.4868; neighbours 5 O at 2.04–2.53 Å
Bi ×1 at 0.0291 0.4658 0.9936; neighbours 8 O at 2.23–2.88 Å
Bi ×1 at 0.0170 0.0129 0.5228; neighbours 7 O at 2.11–2.78 Å
Bi ×1 at 0.4900 0.4807 0.4795; neighbours 7 O at 2.15–2.76 Å
Sb ×1 at 0.5023 0.9982 0.5002; neighbours 6 O at 1.93–2.00 Å
Sb ×1 at 0.4951 0.5074 0.9977; neighbours 6 O at 1.94–2.01 Å
Sb ×1 at 0.9937 0.0034 0.0028; neighbours 6 O at 1.93–2.00 Å
O ×1 at 0.1371 0.5665 0.6197; neighbours 1 Mn at 2.04 Å, 3 Bi at 2.15–2.76 Å
O ×1 at 0.9212 0.3601 0.3888; neighbours 1 Mn at 2.04 Å, 3 Bi at 2.11–2.66 Å
O ×1 at 0.1776 0.6887 0.0845; neighbours 2 Sb at 1.99 Å, 1 Mn at 2.53 Å, 1 Bi at 2.80 Å
O ×1 at 0.1847 0.0625 0.6863; neighbours 2 Sb at 2.00 Å, 1 Bi at 2.33 Å
O ×1 at 0.5933 0.6848 0.6832; neighbours 2 Sb at 1.98 Å, 1 Mn at 2.31 Å
O ×1 at 0.8109 0.3202 0.9273; neighbours 2 Sb at 1.99 Å, 1 Bi at 2.63 Å
O ×1 at 0.8159 0.9090 0.3171; neighbours 2 Sb at 1.98 Å, 1 Mn at 2.24 Å
O ×1 at 0.4338 0.3167 0.3158; neighbours 2 Sb at 2.00 Å, 1 Bi at 2.34 Å
O ×1 at 0.5752 0.0981 0.6485; neighbours 1 Sb at 1.94 Å, 1 Mn at 2.17 Å, 2 Bi at 2.34–2.73 Å
O ×1 at 0.5677 0.6557 0.0976; neighbours 1 Sb at 1.94 Å, 1 Mn at 2.12 Å, 2 Bi at 2.35–2.82 Å
O ×1 at 0.1482 0.1018 0.0722; neighbours 1 Sb at 1.95 Å, 1 Mn at 2.18 Å, 2 Bi at 2.23–2.78 Å
O ×1 at 0.4032 0.9272 0.3503; neighbours 1 Sb at 1.93 Å, 1 Mn at 2.16 Å, 2 Bi at 2.37–2.76 Å
O ×1 at 0.3981 0.3562 0.9234; neighbours 1 Sb at 1.95 Å, 1 Mn at 2.21 Å, 2 Bi at 2.28–2.74 Å
O ×1 at 0.8437 0.9353 0.9012; neighbours 1 Sb at 1.93 Å, 1 Mn at 2.11 Å, 2 Bi at 2.32–2.88 Å
Volume 287.3 Å³ per formula unit, formation energy -1.643 eV/atom

### Cu2Cr3TaS8
Space group Pca2_1 (No. 29), 56 atoms in the conventional cell
Cell: a = 11.459 Å, b = 6.911 Å, c = 12.082 Å
Ta ×4 at 0.0943 0.9704 0.6841; neighbours 6 S at 2.26–3.24 Å
Cr ×4 at 0.1252 0.3704 0.3428; neighbours 6 S at 2.32–2.63 Å
Cr ×4 at 0.1530 0.6762 0.9564; neighbours 6 S at 2.32–2.72 Å
Cr ×4 at 0.1384 0.1824 0.9742; neighbours 6 S at 2.36–2.55 Å
Cu ×4 at 0.1124 0.5065 0.6729; neighbours 5 S at 2.31–2.77 Å
Cu ×4 at 0.1199 0.8850 0.2743; neighbours 4 S at 2.25–2.45 Å
S ×4 at 0.0188 0.9183 0.8796; neighbours 1 Cu at 2.45 Å, 3 Cr at 2.45–2.63 Å, 1 Ta at 2.54 Å
S ×4 at 0.0415 0.2825 0.1499; neighbours 1 Cu at 2.31 Å, 1 Ta at 2.38 Å, 2 Cr at 2.49–2.59 Å
S ×4 at 0.0332 0.4353 0.8858; neighbours 3 Cr at 2.32–2.38 Å, 1 Cu at 2.77 Å
S ×4 at 0.0122 0.7712 0.1291; neighbours 1 Ta at 2.26 Å, 2 Cu at 2.28–2.45 Å, 1 Cr at 2.72 Å
S ×4 at 0.2307 0.9319 0.5400; neighbours 1 Ta at 2.35 Å, 2 Cr at 2.43 Å
S ×4 at 0.2223 0.4238 0.5148; neighbours 1 Cu at 2.36 Å, 3 Cr at 2.36–2.39 Å
S ×4 at 0.2346 0.1343 0.8024; neighbours 2 Cr at 2.34–2.37 Å, 1 Cu at 2.42 Å, 1 Ta at 2.43 Å
S ×4 at 0.2562 0.6336 0.7904; neighbours 2 Cu at 2.25–2.35 Å, 2 Cr at 2.35 Å, 1 Ta at 3.24 Å
Volume 239.2 Å³ per formula unit, formation energy -0.686 eV/atom

### LiMg14BO15
Space group Pm (No. 6), 31 atoms in the conventional cell
Cell: a = 4.210 Å, b = 8.232 Å, c = 8.449 Å, β = 90.51 °
Li ×1 at 0.9988 0.5000 0.0102; neighbours 3 O at 1.98–2.11 Å
Mg ×1 at 0.0002 0.5000 0.4968; neighbours 5 O at 2.06–2.13 Å
Mg ×1 at 0.9951 0.0000 0.4950; neighbours 6 O at 1.94–2.20 Å
Mg ×2 at 0.4963 0.2444 0.9997; neighbours 6 O at 2.05–2.28 Å
Mg ×2 at 0.4999 0.2518 0.4988; neighbours 6 O at 2.04–2.16 Å
Mg ×1 at 0.5027 0.5000 0.7588; neighbours 4 O at 2.04–2.20 Å
Mg ×1 at 0.5037 0.0000 0.7477; neighbours 6 O at 2.03–2.27 Å
Mg ×1 at 0.4988 0.5000 0.2422; neighbours 6 O at 2.04–2.16 Å
Mg ×1 at 0.4825 0.0000 0.2509; neighbours 6 O at 2.02–2.12 Å
Mg ×2 at 0.0028 0.2371 0.7522; neighbours 5 O at 1.97–2.20 Å
Mg ×2 at 0.9991 0.2539 0.2482; neighbours 6 O at 2.03–2.16 Å
B ×1 at 0.9164 0.0000 0.0494; neighbours 4 O at 1.45–1.59 Å
O ×1 at 0.0029 0.0000 0.7247; neighbours 5 Mg at 1.94–2.12 Å
O ×1 at 0.9990 0.5000 0.2449; neighbours 1 Li at 1.98 Å, 5 Mg at 2.03–2.13 Å
O ×1 at 0.9841 0.0000 0.2347; neighbours 1 B at 1.59 Å, 5 Mg at 2.09–2.20 Å
O ×2 at 0.5032 0.2461 0.7539; neighbours 6 Mg at 2.03–2.16 Å
O ×2 at 0.4986 0.2493 0.2460; neighbours 6 Mg at 2.05–2.14 Å
O ×1 at 0.4998 0.5000 0.0008; neighbours 4 Mg at 2.04–2.10 Å, 2 Li at 2.10 Å
O ×1 at 0.5794 0.0000 0.0139; neighbours 1 B at 1.45 Å, 4 Mg at 2.05–2.27 Å
O ×1 at 0.5003 0.5000 0.4978; neighbours 6 Mg at 2.04–2.20 Å
O ×1 at 0.4955 0.0000 0.4898; neighbours 6 Mg at 2.02–2.18 Å
O ×2 at 0.0209 0.1735 0.0053; neighbours 1 B at 1.54 Å, 4 Mg at 2.09–2.28 Å
O ×2 at 0.9998 0.2496 0.4920; neighbours 6 Mg at 2.06–2.20 Å
Volume 292.8 Å³ per formula unit, formation energy -2.849 eV/atom